Crystal structures (calculated, ±5 kJ/mol per atom)

### BaZnCu4O8
Space group P-31m (No. 162), 14 atoms in the conventional cell
Cell: a = 5.263 Å, c = 7.033 Å
Ba ×1 at 0.0000 0.0000 0.0000; neighbours 12 O at 2.79–3.04 Å
Zn ×1 at 0.0000 0.0000 0.5000; neighbours 6 O at 2.08 Å
Cu ×4 at 0.3333 0.6667 0.7364; neighbours 4 O at 1.85 Å
O ×6 at 0.3126 0.3126 0.6803; neighbours 2 Cu at 1.85 Å, 1 Zn at 2.08 Å, 1 Ba at 2.79 Å
O ×2 at 0.3333 0.6667 0.0000; neighbours 2 Cu at 1.85 Å, 3 Ba at 3.04 Å
Volume 168.7 Å³ per formula unit, formation energy -1143 kJ/mol

### BaCu6P2
Space group P4/mmm (No. 123), 9 atoms in the conventional cell
Cell: a = 4.090 Å, c = 8.587 Å
Ba ×1 at 0.0000 0.0000 0.0000; neighbours 8 P at 3.39 Å, 10 Cu at 3.48–4.29 Å, 4 Ba at 4.09 Å
Cu ×4 at 0.5000 0.0000 0.6724; neighbours 2 P at 2.30 Å, 9 Cu at 2.52–2.96 Å, 2 Ba at 3.48 Å
Cu ×1 at 0.0000 0.0000 0.5000; neighbours 12 Cu at 2.52–2.89 Å, 2 Ba at 4.29 Å
Cu ×1 at 0.5000 0.5000 0.5000; neighbours 12 Cu at 2.52–2.89 Å, 2 P at 2.53 Å
P ×2 at 0.5000 0.5000 0.2058; neighbours 5 Cu at 2.30–2.53 Å, 4 Ba at 3.39 Å
Volume 143.7 Å³ per formula unit, formation energy -324 kJ/mol

### BaCu2P4
Space group Fddd (No. 70), 56 atoms in the conventional cell, origin choice 2
Cell: a = 5.390 Å, b = 10.223 Å, c = 18.939 Å
Ba ×8 at 0.3750 0.8750 0.8750; neighbours 16 P at 3.20–3.88 Å, 8 Cu at 3.54–3.78 Å
Cu ×16 at 0.1250 0.6250 0.7460; neighbours 4 P at 2.32–2.36 Å, 2 Cu at 2.89 Å, 4 Ba at 3.54–3.78 Å
P ×32 at 0.9452 0.6840 0.9290; neighbours 2 P at 2.18–2.28 Å, 2 Cu at 2.32–2.36 Å, 4 Ba at 3.20–3.88 Å
Volume 130.5 Å³ per formula unit, formation energy -378 kJ/mol

### BaCuP
Space group P6_3/mmc (No. 194), 6 atoms in the conventional cell
Cell: a = 4.220 Å, c = 8.967 Å
Ba ×2 at 0.0000 0.0000 0.5000; neighbours 6 Cu at 3.31 Å, 6 P at 3.31 Å, 8 Ba at 4.22–4.48 Å
Cu ×2 at 0.3333 0.6667 0.7500; neighbours 3 P at 2.44 Å, 6 Ba at 3.31 Å
P ×2 at 0.6667 0.3333 0.7500; neighbours 3 Cu at 2.44 Å, 6 Ba at 3.31 Å
Volume 69.2 Å³ per formula unit, formation energy -260 kJ/mol

### BaCu8P4
Space group I4/m (No. 87), 26 atoms in the conventional cell
Cell: a = 10.167 Å, c = 3.823 Å
Ba ×2 at 0.0000 0.0000 0.0000; neighbours 8 P at 3.38 Å, 16 Cu at 3.73–4.13 Å, 2 Ba at 3.82 Å
Cu ×8 at 0.7262 0.1631 0.5000; neighbours 4 P at 2.27–2.56 Å, 5 Cu at 2.47–2.65 Å, 3 Ba at 3.76–4.13 Å
Cu ×8 at 0.4847 0.1339 0.5000; neighbours 3 P at 2.32–2.36 Å, 8 Cu at 2.47–2.74 Å, 1 Ba at 3.73 Å
P ×8 at 0.4254 0.7641 0.0000; neighbours 7 Cu at 2.27–2.56 Å, 2 Ba at 3.38 Å
Volume 197.6 Å³ per formula unit, formation energy -429 kJ/mol

### BaCuS2
Space group P4/nmm (No. 129), 8 atoms in the conventional cell, origin choice 2
Cell: a = 4.426 Å, c = 9.066 Å
Ba ×2 at 0.7500 0.7500 0.1939; neighbours 9 S at 3.09–3.55 Å
Cu ×2 at 0.2500 0.2500 0.4033; neighbours 5 S at 2.32–2.38 Å
S ×2 at 0.2500 0.7500 0.5000; neighbours 4 Cu at 2.38 Å, 4 Ba at 3.55 Å
S ×2 at 0.2500 0.2500 0.1475; neighbours 1 Cu at 2.32 Å, 5 Ba at 3.09–3.16 Å
Volume 88.8 Å³ per formula unit, formation energy -524 kJ/mol

### BaCu2S2
Space group I4/mmm (No. 139), 10 atoms in the conventional cell
Cell: a = 3.878 Å, c = 12.567 Å
Ba ×2 at 0.5000 0.5000 0.5000; neighbours 8 S at 3.24 Å
Cu ×4 at 0.5000 0.0000 0.7500; neighbours 4 S at 2.40 Å
S ×4 at 0.0000 0.0000 0.6370; neighbours 4 Cu at 2.40 Å, 4 Ba at 3.24 Å
Volume 94.5 Å³ per formula unit, formation energy -578 kJ/mol

### BaCuScS3
Space group Cmcm (No. 63), 24 atoms in the conventional cell
Cell: a = 3.878 Å, b = 13.290 Å, c = 9.740 Å
Ba ×4 at 0.5000 0.2453 0.7500; neighbours 8 S at 3.09–3.32 Å
Sc ×4 at 0.5000 0.5000 0.0000; neighbours 6 S at 2.58–2.63 Å
Cu ×4 at 0.0000 0.4664 0.7500; neighbours 4 S at 2.31–2.33 Å
S ×8 at 0.0000 0.3716 0.9487; neighbours 1 Cu at 2.31 Å, 2 Sc at 2.63 Å, 3 Ba at 3.21–3.32 Å
S ×4 at 0.0000 0.0642 0.7500; neighbours 2 Cu at 2.33 Å, 2 Sc at 2.58 Å, 2 Ba at 3.09 Å
Volume 125.5 Å³ per formula unit, formation energy -1119 kJ/mol